## Crystal structures (computed, ±0.05 eV/atom)

### HfCo2In
Space group Fm-3m (No. 225), 16 atoms in the conventional cell
Cell: a = 6.202 Å
Hf ×4 at 0.5000 0.0000 0.5000; neighbours 8 Co at 2.69 Å, 6 In at 3.10 Å
In ×4 at 0.0000 0.0000 0.5000; neighbours 8 Co at 2.69 Å, 6 Hf at 3.10 Å
Co ×8 at 0.2500 0.2500 0.2500; neighbours 4 In at 2.69 Å, 4 Hf at 2.69 Å, 6 Co at 3.10 Å
Volume 59.6 Å³ per formula unit, formation energy -0.394 eV/atom

---

### Hf2CoIr
Space group Fm-3m (No. 225), 16 atoms in the conventional cell
Cell: a = 6.425 Å
Hf ×8 at 0.7500 0.2500 0.2500; neighbours 4 Ir at 2.78 Å, 4 Co at 2.78 Å, 6 Hf at 3.21 Å
Co ×4 at 0.5000 0.0000 0.5000; neighbours 8 Hf at 2.78 Å, 6 Ir at 3.21 Å
Ir ×4 at 0.5000 0.5000 0.5000; neighbours 8 Hf at 2.78 Å, 6 Co at 3.21 Å
Volume 66.3 Å³ per formula unit, formation energy -0.705 eV/atom

---

### Mg14HfCo
Space group Amm2 (No. 38), 32 atoms in the conventional cell
Cell: a = 10.032 Å, b = 6.097 Å, c = 11.095 Å
Hf ×2 at 0.5000 0.0000 0.6792; neighbours 10 Mg at 3.04–3.19 Å, 2 Co at 3.05 Å
Mg ×2 at 0.0000 0.5000 0.6686; neighbours 12 Mg at 3.05–3.24 Å
Mg ×2 at 0.0000 0.0000 0.6660; neighbours 12 Mg at 3.05–3.19 Å
Mg ×4 at 0.5000 0.7390 0.4296; neighbours 8 Mg at 2.91–3.18 Å, 2 Co at 2.96–3.37 Å, 2 Hf at 3.14–3.19 Å
Mg ×4 at 0.0000 0.7536 0.4178; neighbours 12 Mg at 3.00–3.36 Å
Mg ×8 at 0.2608 0.7483 0.5830; neighbours 10 Mg at 2.94–3.32 Å, 1 Co at 2.97 Å, 1 Hf at 3.04 Å
Mg ×4 at 0.2779 0.0000 0.3178; neighbours 1 Co at 2.82 Å, 11 Mg at 3.01–3.36 Å
Mg ×4 at 0.2470 0.5000 0.3296; neighbours 1 Hf at 3.04 Å, 11 Mg at 3.07–3.20 Å
Co ×2 at 0.5000 0.5000 0.6620; neighbours 10 Mg at 2.82–3.37 Å, 2 Hf at 3.05 Å
Volume 339.3 Å³ per formula unit, formation energy 0.082 eV/atom